## Crystal structure (calculated, from a machine-learned potential, ±1.2 kcal/mol per atom)

### Li2CdTl
Space group F-43m (No. 216), 16 atoms in the conventional cell
Cell: a = 6.718 Å
Li ×4 at 0.2500 0.2500 0.7500; neighbours 4 Tl at 2.91 Å, 4 Li at 2.91 Å, 6 Cd at 3.36 Å
Li ×4 at 0.5000 0.0000 0.0000; neighbours 4 Cd at 2.91 Å, 4 Li at 2.91 Å, 6 Tl at 3.36 Å
Tl ×4 at 0.0000 0.0000 0.0000; neighbours 10 Li at 2.91–3.36 Å, 4 Cd at 2.91 Å
Cd ×4 at 0.7500 0.7500 0.2500; neighbours 4 Tl at 2.91 Å, 10 Li at 2.91–3.36 Å
Volume 75.8 Å³ per formula unit, formation energy -26 kcal/mol